## Relaxed crystal structures (calculated, from a machine-learned potential, ±0.7 kcal/mol per atom)

### Li2NiSnO4
Space group Imma (No. 74), 32 atoms in the conventional cell
Cell: a = 6.011 Å, b = 6.104 Å, c = 8.383 Å
Li ×4 at 0.7500 0.2500 0.7500
Li ×4 at 0.5000 0.0000 0.5000
Ni ×4 at 0.2500 0.2500 0.2500
Sn ×4 at 0.5000 0.0000 0.0000
O ×8 at 0.0000 0.0126 0.2593
O ×8 at 0.2634 0.7500 0.9999
Volume 76.9 Å³ per formula unit, formation energy -355 kcal/mol

### YbO3
Space group C2/m (No. 12), 16 atoms in the conventional cell
Cell: a = 11.710 Å, b = 4.017 Å, c = 4.016 Å, β = 91.08 °
Yb ×4 at 0.1639 0.5000 0.7396
O ×8 at 0.4590 0.8332 0.7244
O ×4 at 0.2342 0.0000 0.7522
Volume 47.2 Å³ per formula unit, formation energy -193 kcal/mol

### MgLa2SnO6
Space group P2_1/c (No. 14), 20 atoms in the conventional cell
Cell: a = 5.609 Å, b = 5.716 Å, c = 9.739 Å, β = 125.03 °
La ×4 at 0.7610 0.5445 0.7504
Mg ×2 at 0.0000 0.0000 0.0000
Sn ×2 at 0.5000 0.0000 0.5000
O ×4 at 0.1618 0.2944 0.9530
O ×4 at 0.2472 0.7907 0.9518
O ×4 at 0.6592 0.9737 0.7485
Volume 127.8 Å³ per formula unit, formation energy -732 kcal/mol

### RbScAs2O7
Space group P2_1/c (No. 14), 44 atoms in the conventional cell
Cell: a = 7.773 Å, b = 10.614 Å, c = 8.755 Å, β = 106.57 °
Rb ×4 at 0.8309 0.1787 0.9508
Sc ×4 at 0.2350 0.4009 0.2659
As ×4 at 0.1388 0.0926 0.3355
As ×4 at 0.5561 0.8607 0.8071
O ×4 at 0.4547 0.2887 0.2530
O ×4 at 0.6466 0.9464 0.6765
O ×4 at 0.6926 0.8906 0.9863
O ×4 at 0.0863 0.2345 0.2552
O ×4 at 0.0033 0.5128 0.7217
O ×4 at 0.1461 0.0886 0.5243
O ×4 at 0.6489 0.0818 0.2211
Volume 173.1 Å³ per formula unit, formation energy -579 kcal/mol

### CuTi2S4
Space group R-3m (No. 166), 84 atoms in the conventional cell
Cell: a = 6.984 Å, c = 34.685 Å
Ti ×18 at 0.1659 0.8341 0.7511
Ti ×3 at 0.6667 0.3333 0.8333
Ti ×3 at 0.3333 0.6667 0.6667
Cu ×6 at 0.3333 0.6667 0.8539
Cu ×6 at 0.6667 0.3333 0.6867
S ×18 at 0.5078 0.0156 0.8773
S ×18 at 0.4920 0.9841 0.7090
S ×6 at 0.0000 0.0000 0.8768
S ×6 at 0.3333 0.6667 0.9550
Volume 122.1 Å³ per formula unit, formation energy -207 kcal/mol

### Mn6O5F7
Space group Pc (No. 7), 36 atoms in the conventional cell
Cell: a = 4.612 Å, b = 5.545 Å, c = 15.391 Å, β = 90.67 °
Mn ×2 at 0.9550 0.6820 0.4151
Mn ×2 at 0.0249 0.3559 0.2495
Mn ×2 at 0.9542 0.6545 0.0776
Mn ×2 at 0.4805 0.8694 0.5891
Mn ×2 at 0.5254 0.8436 0.9237
Mn ×2 at 0.5310 0.8507 0.2450
O ×2 at 0.7889 0.6059 0.2929
O ×2 at 0.7492 0.6084 0.9792
O ×2 at 0.7032 0.8777 0.1384
O ×2 at 0.6904 0.9091 0.4837
O ×2 at 0.2921 0.1211 0.1999
F ×2 at 0.7750 0.6277 0.6402
F ×2 at 0.7926 0.1121 0.3132
F ×2 at 0.2169 0.8783 0.0205
F ×2 at 0.3159 0.8906 0.3556
F ×2 at 0.2161 0.6186 0.1797
F ×2 at 0.2205 0.6312 0.5332
F ×2 at 0.2683 0.3863 0.3635
Volume 196.8 Å³ per formula unit, formation energy -996 kcal/mol

### Ti2O
Space group P1 (No. 1), 102 atoms in the conventional cell
Cell: a = 10.364 Å, b = 10.717 Å, c = 12.141 Å, α = 88.73 °, β = 89.65 °, γ = 89.50 °
Ti: neighbours 0 to 5 O at 1.91–2.57 Å, 1 to 9 Ti at 2.33–2.90 Å
O: neighbours 4 to 6 Ti at 1.91–2.57 Å
Volume 39.6 Å³ per formula unit, formation energy -113 kcal/mol

### Co2Eu2O5
Space group P4/mmm (No. 123), 9 atoms in the conventional cell
Cell: a = 3.851 Å, c = 7.375 Å
Eu ×1 at 0.0000 0.0000 0.0000
Eu ×1 at 0.0000 0.0000 0.5000
Co ×2 at 0.5000 0.5000 0.2397
O ×4 at 0.5000 0.0000 0.1967
O ×1 at 0.5000 0.5000 0.5000
Volume 109.4 Å³ per formula unit, formation energy -465 kcal/mol
Same arrangement of atoms: K2Bi2O5, Eu2Mn2O5, Er2Sc2O5